## Mixtures of solids and their lowest-energy products at 0 K (computed)

3 MnSe + 2 Y = 3 Mn + Y2Se3
Formation energies (kcal/mol): MnSe -44; Y 0; Mn 0; Y2Se3 -253.
ΔE = 3×(0) + 1×(-253) − 3×(-44) − 2×(0) = -121 ± 7 kcal/mol

4 RuTe2 + 9 Ti = 4 TiRu + Ti5Te8
Formation energies (kcal/mol): RuTe2 -30.2; Ti 0.0; TiRu -34.9; Ti5Te8 -255.3.
ΔE = 4×(-34.9) + 1×(-255.3) − 4×(-30.2) − 9×(0.0) ≈ -274 ± 19 kcal/mol

Gd2O3 + PbO: no products of lower energy found


RuBr3 + PrBr3: no products of lower energy found
SnSe + Nd2Se3: no products of lower energy found
2 CuTe + PuTe2 -> Cu2Te + PuTe3   -2 ± 5 kcal/mol
UTe3 + RuTe2: no products of lower energy found


Pr2S3 + MgS: no products of lower energy found

TlF3 + Er = Tl + ErF3
Formation energies (kJ/mol): TlF3 -734; Er 0; Tl 0; ErF3 -1707.
ΔE = 1×(0) + 1×(-1707) − 1×(-734) − 1×(0) = -973 ± 10 kJ/mol

ReO2 + Pm2O3: no products of lower energy found

PrF3 + InF3: no products of lower energy found